Polymorphs of NaPd2In (calculated, machine-learned potential, ±0.6 kcal/mol)

A) Fm-3m, 66.1 Å³ per formula unit, energy above the lowest 0.0 kcal/mol
   Na: 8 Pd at 2.78 Å, 6 In at 3.21 Å
   In: 8 Pd at 2.78 Å, 6 Na at 3.21 Å
   Pd: 4 Na at 2.78 Å, 4 In at 2.78 Å, 6 Pd at 3.21 Å

B) Cm, 67.7 Å³ per formula unit, energy above the lowest 2.5 kcal/mol
   Na: 7 Pd at 2.75–2.86 Å, 2 Na at 2.96 Å, 4 In at 3.17–3.24 Å
   In: 7 Pd at 2.77–2.83 Å, 2 In at 2.96 Å, 4 Na at 3.17–3.24 Å
   Pd: 3 In at 2.77–2.83 Å, 4 Na at 2.78–2.81 Å, 4 Pd at 2.84–2.96 Å
   Pd: 3 Na at 2.75–2.86 Å, 4 In at 2.80 Å, 4 Pd at 2.84–2.96 Å

Polymorphs of NaPdCd2

a) Fm-3m, 73.8 Å³ per formula unit, relative energy 0.0 kcal/mol; a = 6.659 Å
   Na (0.000, 0.000, 0.500): 8 Cd at 2.88 Å, 6 Pd at 3.33 Å
   Cd (0.250, 0.250, 0.750): 4 Pd at 2.88 Å, 4 Na at 2.88 Å, 6 Cd at 3.33 Å
   Pd (0.500, 0.500, 0.000): 8 Cd at 2.88 Å, 6 Na at 3.33 Å
b) I-4m2, 73.8 Å³ per formula unit, relative energy 4.9 kcal/mol; a = 4.157 Å, c = 8.540 Å
   Na (0.500, 0.500, 0.000): 8 Cd at 2.94–2.98 Å, 4 Pd at 2.98 Å
   Cd (0.000, 0.000, 0.000): 4 Na at 2.94 Å, 4 Cd at 2.98 Å, 4 Pd at 2.98 Å
   Cd (0.000, 0.500, 0.250): 4 Pd at 2.94 Å, 4 Cd at 2.98 Å, 4 Na at 2.98 Å
   Pd (0.500, 0.000, 0.250): 8 Cd at 2.94–2.98 Å, 4 Na at 2.98 Å

Polymorphs of NaPdF3 (±7 meV/atom)

1) P-1, 69.1 Å³ per formula unit, relative energy 0 meV/atom
   Na: 6 to 8 F at 2.20–2.61 Å
   Pd: 4 to 6 F at 1.94–2.17 Å
   F: 1 to 2 Pd at 1.94–2.17 Å, 1 to 3 Na at 2.20–2.61 Å
2) P-1, 69.5 Å³ per formula unit, relative energy 28 meV/atom
   Na: 6 to 8 F at 2.23–2.69 Å
   Pd: 4 F at 1.93–2.02 Å
   F: 1 to 2 Pd at 1.93–2.02 Å, 1 to 3 Na at 2.23–2.69 Å

Polymorphs of NaPdN (±0.5 kcal/mol)

A) Pnma, 49.0 Å³ per formula unit, energy above the lowest 0.0 kcal/mol; a = 8.734 Å, b = 3.659 Å, c = 6.128 Å
   Na (0.669, 0.250, 0.570): 4 N at 2.45–2.90 Å
   Pd (0.545, 0.250, 0.136): 3 N at 1.93–2.46 Å, 2 Pd at 2.60 Å
   N (0.926, 0.250, 0.728): 3 Pd at 1.93–2.46 Å, 4 Na at 2.45–2.90 Å
B) P-6m2, 58.7 Å³ per formula unit, energy above the lowest 2.8 kcal/mol; a = 4.278 Å, c = 3.706 Å
   Na (0.667, 0.333, 0.500): 3 N at 2.47 Å
   Pd (0.333, 0.667, 0.000): 2 N at 1.85 Å
   N (0.333, 0.667, 0.500): 2 Pd at 1.85 Å, 3 Na at 2.47 Å
C) P6_3mc, 41.8 Å³ per formula unit, energy above the lowest 3.6 kcal/mol; a = 3.026 Å, c = 10.544 Å
   Na (0.667, 0.333, 0.750): 3 N at 2.39 Å
   Pd (0.000, 0.000, 0.499): 3 N at 2.02 Å
   N (0.333, 0.667, 0.596): 3 Pd at 2.02 Å, 3 Na at 2.39 Å

Polymorphs of NaPr9Si6S2O24 (±30 kJ/mol)

A) P3, 568.1 Å³ per formula unit, energy above the lowest 2.6 kJ/mol
   Na: 9 O at 2.47–2.96 Å
   Pr: 6 to 9 O at 2.32–3.11 Å, 0 to 2 S at 2.92–3.00 Å
   Si: 4 O at 1.60–1.64 Å
   S: 6 Pr at 2.92–3.00 Å
   O: 1 Si at 1.60–1.64 Å, 2 to 3 Pr at 2.32–3.11 Å, 0 to 1 Na at 2.47–2.96 Å

B) Pc, 567.4 Å³ per formula unit, energy above the lowest 0.0 kJ/mol
   Na: 8 O at 2.45–3.02 Å
   Pr: 6 to 9 O at 2.32–3.10 Å, 0 to 2 S at 2.90–3.04 Å
   Si: 4 O at 1.60–1.64 Å
   S: 6 Pr at 2.90–3.04 Å
   O: 1 Si at 1.60–1.64 Å, 2 to 3 Pr at 2.32–3.10 Å, 0 to 1 Na at 2.45–3.02 Å

Polymorphs of NaPrEuWO6 (±7 meV/atom)

1) Pnnn, 138.8 Å³ per formula unit, relative energy 0 meV/atom; a = 8.138 Å, b = 8.242 Å, c = 8.280 Å
   Na: 4 O at 2.34–2.46 Å
   Pr: 6 O at 2.30–2.34 Å
   Eu: 8 to 12 O at 2.57–3.19 Å
   W: 6 O at 1.91–1.94 Å
   O: 1 W at 1.91–1.94 Å, 1 Pr at 2.30–2.34 Å, 1 to 2 Eu at 2.57–3.19 Å, 0 to 1 Na at 2.34–2.46 Å

2) F-43m, 147.6 Å³ per formula unit, relative energy 85 meV/atom; a = 8.389 Å
   Na: 12 O at 2.97 Å
   Pr: 6 O at 2.28 Å
   Eu: 12 O at 2.97 Å
   W: 6 O at 1.91 Å
   O: 1 W at 1.91 Å, 1 Pr at 2.28 Å, 2 Na at 2.97 Å, 2 Eu at 2.97 Å